# Relaxed crystal structures (computed, ±5 kJ/mol per atom)

### KO2
Space group Immm (No. 71), 6 atoms in the conventional cell
Cell: a = 4.404 Å, b = 4.666 Å, c = 5.293 Å
K ×2 at 0.0000 0.5000 0.5000; neighbours 8 O at 2.73–2.76 Å
O ×4 at 0.5000 0.1436 0.5000; neighbours 1 O at 1.34 Å, 4 K at 2.73–2.76 Å
Volume 54.4 Å³ per formula unit, formation energy -276 kJ/mol

---

### Ca4MgAl3
Space group Pbcm (No. 57), 32 atoms in the conventional cell
Cell: a = 6.157 Å, b = 24.142 Å, c = 5.875 Å
Ca ×4 at 0.1891 0.2901 0.7500; neighbours 8 Al at 3.20–3.66 Å, 7 Ca at 3.46–4.01 Å
Ca ×4 at 0.7433 0.1229 0.2500; neighbours 6 Al at 3.28–3.43 Å, 7 Ca at 3.46–4.37 Å, 2 Mg at 3.63 Å
Ca ×4 at 0.4198 0.3580 0.2500; neighbours 6 Al at 3.16–3.52 Å, 7 Ca at 3.51–4.23 Å, 2 Mg at 3.76 Å
Ca ×4 at 0.0058 0.9545 0.2500; neighbours 4 Al at 3.22–3.39 Å, 7 Ca at 3.51–4.37 Å, 4 Mg at 3.55–3.61 Å
Mg ×4 at 0.5000 0.0000 0.0000; neighbours 2 Al at 2.83 Å, 2 Mg at 2.94 Å, 8 Ca at 3.55–3.76 Å
Al ×4 at 0.3318 0.7500 0.0000; neighbours 4 Al at 2.74–2.94 Å, 8 Ca at 3.36–3.66 Å
Al ×4 at 0.7561 0.9243 0.7500; neighbours 2 Mg at 2.83 Å, 8 Ca at 3.26–3.52 Å
Al ×4 at 0.0863 0.8225 0.2500; neighbours 2 Al at 2.74 Å, 8 Ca at 3.16–3.48 Å
Volume 218.3 Å³ per formula unit, formation energy -166 kJ/mol

---

### HgTl2Sb
Space group Fm-3m (No. 225), 16 atoms in the conventional cell
Cell: a = 7.585 Å
Tl ×8 at 0.2500 0.2500 0.2500; neighbours 4 Hg at 3.28 Å, 4 Sb at 3.28 Å
Hg ×4 at 0.5000 0.5000 0.0000; neighbours 8 Tl at 3.28 Å
Sb ×4 at 0.5000 0.0000 0.0000; neighbours 8 Tl at 3.28 Å
Volume 109.1 Å³ per formula unit, formation energy 12 kJ/mol

---

### Na3Ti8O16
Space group Pmmn (No. 59), 54 atoms in the conventional cell, origin choice 2
Cell: a = 6.046 Å, b = 12.101 Å, c = 8.543 Å
Na ×2 at 0.2500 0.2500 0.8777; neighbours 4 O at 2.11–2.13 Å
Na ×4 at 0.2500 0.9986 0.6263; neighbours 4 O at 2.12–2.14 Å
Ti ×4 at 0.0000 0.5000 0.0000; neighbours 6 O at 1.98–2.01 Å
Ti ×4 at 0.7500 0.6276 0.7521; neighbours 6 O at 1.98–2.04 Å
Ti ×4 at 0.7500 0.3731 0.7587; neighbours 6 O at 1.94–2.05 Å
Ti ×4 at 0.0033 0.7500 0.5069; neighbours 6 O at 1.95–2.05 Å
O ×4 at 0.7500 0.6055 0.9838; neighbours 3 Ti at 1.98 Å, 1 Na at 2.11 Å
O ×4 at 0.7500 0.3914 0.9838; neighbours 3 Ti at 1.94–2.01 Å
O ×8 at 0.5372 0.4977 0.7689; neighbours 3 Ti at 1.98–2.04 Å, 1 Na at 2.12 Å
O ×4 at 0.5332 0.7500 0.7340; neighbours 3 Ti at 1.95–1.98 Å
O ×4 at 0.5363 0.2500 0.7325; neighbours 3 Ti at 1.98–2.05 Å, 1 Na at 2.13 Å
O ×4 at 0.7500 0.8570 0.5192; neighbours 3 Ti at 2.00 Å, 1 Na at 2.14 Å
O ×4 at 0.7500 0.3568 0.5199; neighbours 3 Ti at 1.99–2.05 Å, 1 Na at 2.12 Å
Volume 312.5 Å³ per formula unit, formation energy -7805 kJ/mol

---

### RbTlCl3
Space group Fm-3m (No. 225), 40 atoms in the conventional cell
Cell: a = 10.958 Å
Rb ×8 at 0.2500 0.2500 0.2500; neighbours 12 Cl at 3.88 Å
Tl ×4 at 0.5000 0.5000 0.0000; neighbours 6 Cl at 2.93 Å
Tl ×4 at 0.0000 0.0000 0.5000; neighbours 6 Cl at 2.55 Å
Cl ×24 at 0.2328 0.5000 0.0000; neighbours 2 Tl at 2.55–2.93 Å, 4 Rb at 3.88 Å
Volume 164.5 Å³ per formula unit, formation energy -694 kJ/mol
Same arrangement of atoms: KTlI3, CsTlI3, CsTlF3, KTlCl3

---

### Na3CuCAsO7
Space group P2_1/m (No. 11), 26 atoms in the conventional cell
Cell: a = 5.163 Å, b = 6.574 Å, c = 9.121 Å, β = 91.39 °
Na ×2 at 0.2837 0.7500 0.9124; neighbours 6 O at 2.29–2.80 Å
Na ×4 at 0.7453 0.0017 0.7471; neighbours 7 O at 2.22–2.73 Å
Cu ×2 at 0.2770 0.2500 0.6501; neighbours 5 O at 1.96–2.20 Å
As ×2 at 0.1795 0.7500 0.5779; neighbours 4 O at 1.66–1.70 Å
C ×2 at 0.2140 0.2500 0.9444; neighbours 3 O at 1.27–1.30 Å
O ×2 at 0.7408 0.7500 0.9164; neighbours 1 C at 1.29 Å, 4 Na at 2.26–2.80 Å
O ×2 at 0.4109 0.2500 0.8582; neighbours 1 C at 1.30 Å, 1 Cu at 2.00 Å, 3 Na at 2.59 Å
O ×2 at 0.9840 0.2500 0.8915; neighbours 1 C at 1.27 Å, 3 Na at 2.29–2.42 Å
O ×4 at 0.2569 0.9501 0.6869; neighbours 1 As at 1.69 Å, 1 Cu at 2.00 Å, 3 Na at 2.44–2.73 Å
O ×2 at 0.8523 0.7500 0.5533; neighbours 1 As at 1.70 Å, 1 Cu at 1.96 Å, 2 Na at 2.49 Å
O ×2 at 0.6835 0.2500 0.5843; neighbours 1 As at 1.66 Å, 1 Cu at 2.20 Å, 2 Na at 2.22 Å
Volume 154.7 Å³ per formula unit, formation energy -2200 kJ/mol

---

### K3LuSi2O7
Space group P6_3/mmc (No. 194), 26 atoms in the conventional cell
Cell: a = 5.702 Å, c = 13.934 Å
K ×4 at 0.3333 0.6667 0.4106; neighbours 9 O at 2.85–3.00 Å
K ×2 at 0.0000 0.0000 0.2500; neighbours 9 O at 2.78–3.29 Å
Lu ×2 at 0.0000 0.0000 0.5000; neighbours 6 O at 2.20 Å
Si ×4 at 0.3333 0.6667 0.8681; neighbours 4 O at 1.62–1.65 Å
O ×12 at 0.3558 0.1779 0.0954; neighbours 1 Si at 1.62 Å, 1 Lu at 2.20 Å, 4 K at 2.78–3.00 Å
O ×2 at 0.3333 0.6667 0.7500; neighbours 2 Si at 1.65 Å, 3 K at 3.29 Å
Volume 196.2 Å³ per formula unit, formation energy -3830 kJ/mol
Same arrangement of atoms: K3ScSi2O7

---

### C9H27AsSi3
Space group P2_1/c (No. 14), 160 atoms in the conventional cell
Cell: a = 9.822 Å, b = 14.807 Å, c = 12.110 Å, β = 115.01 °
Si ×4 at 0.5714 0.6554 0.3925; neighbours 3 C at 1.87 Å, 1 As at 2.34 Å
Si ×4 at 0.7016 0.8913 0.4365; neighbours 3 C at 1.87 Å, 1 As at 2.35 Å
Si ×4 at 0.9764 0.7044 0.5309; neighbours 3 C at 1.87 Å, 1 As at 2.34 Å
As ×4 at 0.7502 0.7506 0.5347; neighbours 3 Si at 2.34 Å
H ×4 at 0.5526 0.4884 0.3805; neighbours 1 C at 1.09 Å
H ×4 at 0.7406 0.5230 0.4253; neighbours 1 C at 1.09 Å
H ×4 at 0.6614 0.5241 0.5318; neighbours 1 C at 1.09 Å
H ×4 at 0.3078 0.6237 0.3556; neighbours 1 C at 1.09 Å
H ×4 at 0.4124 0.6624 0.5060; neighbours 1 C at 1.09 Å
H ×4 at 0.3475 0.7401 0.3838; neighbours 1 C at 1.09 Å
H ×4 at 0.4680 0.9823 0.3481; neighbours 1 C at 1.09 Å
H ×4 at 0.4293 0.8681 0.3046; neighbours 1 C at 1.09 Å
H ×4 at 0.4581 0.9022 0.4525; neighbours 1 C at 1.09 Å
H ×4 at 0.1608 0.5891 0.6546; neighbours 1 C at 1.09 Å
H ×4 at 0.0666 0.6364 0.7369; neighbours 1 C at 1.09 Å
H ×4 at 0.9761 0.5542 0.6241; neighbours 1 C at 1.09 Å
H ×4 at 0.7792 0.0444 0.5226; neighbours 1 C at 1.09 Å
H ×4 at 0.7810 0.9690 0.6361; neighbours 1 C at 1.09 Å
H ×4 at 0.9289 0.9671 0.5900; neighbours 1 C at 1.09 Å
H ×4 at 0.2198 0.7819 0.5919; neighbours 1 C at 1.09 Å
H ×4 at 0.0707 0.8580 0.5168; neighbours 1 C at 1.09 Å
H ×4 at 0.1191 0.8280 0.6700; neighbours 1 C at 1.09 Å
H ×4 at 0.7278 0.9743 0.2706; neighbours 1 C at 1.10 Å
H ×4 at 0.8759 0.8961 0.3346; neighbours 1 C at 1.09 Å
H ×4 at 0.6972 0.8581 0.2325; neighbours 1 C at 1.09 Å
H ×4 at 0.4465 0.6287 0.1705; neighbours 1 C at 1.09 Å
H ×4 at 0.4959 0.7435 0.2006; neighbours 1 C at 1.09 Å
H ×4 at 0.6347 0.6640 0.2140; neighbours 1 C at 1.09 Å
H ×4 at 0.0778 0.6460 0.3909; neighbours 1 C at 1.09 Å
H ×4 at 0.8958 0.6024 0.3505; neighbours 1 C at 1.09 Å
H ×4 at 0.9179 0.7139 0.3097; neighbours 1 C at 1.09 Å
C ×4 at 0.6380 0.5367 0.4367; neighbours 3 H at 1.09 Å, 1 Si at 1.87 Å
C ×4 at 0.3930 0.6723 0.4112; neighbours 3 H at 1.09 Å, 1 Si at 1.88 Å
C ×4 at 0.4950 0.9127 0.3802; neighbours 3 H at 1.09 Å, 1 Si at 1.87 Å
C ×4 at 0.0516 0.6123 0.6472; neighbours 3 H at 1.09 Å, 1 Si at 1.87 Å
C ×4 at 0.8077 0.9757 0.5577; neighbours 3 H at 1.09 Å, 1 Si at 1.87 Å
C ×4 at 0.1085 0.8025 0.5821; neighbours 3 H at 1.09 Å, 1 Si at 1.87 Å
C ×4 at 0.7556 0.9056 0.3066; neighbours 3 H at 1.09 Å, 1 Si at 1.87 Å
C ×4 at 0.5343 0.6747 0.2295; neighbours 3 H at 1.09 Å, 1 Si at 1.87 Å
C ×4 at 0.9648 0.6630 0.3812; neighbours 3 H at 1.09 Å, 1 Si at 1.87 Å
Volume 399.0 Å³ per formula unit, formation energy -839 kJ/mol